Relaxed crystal structures (computed, from a machine-learned potential, ±0.03 eV/atom)

### Cs2HgInCl6
Space group Fm-3m (No. 225), 40 atoms in the conventional cell
Cell: a = 10.607 Å
Cs ×8 at 0.2500 0.2500 0.7500; neighbours 12 Cl at 3.75 Å
In ×4 at 0.5000 0.5000 0.0000; neighbours 6 Cl at 2.52 Å
Hg ×4 at 0.0000 0.0000 0.5000; neighbours 6 Cl at 2.78 Å
Cl ×24 at 0.7378 0.0000 0.5000; neighbours 1 In at 2.52 Å, 1 Hg at 2.78 Å, 4 Cs at 3.75 Å
Volume 298.4 Å³ per formula unit, formation energy -1.584 eV/atom
Same arrangement of atoms: Cs2AgCoF6, Sr2AlSbO6, K2AgGaF6, Cs2KTaI6

### MgScTiS4
Space group Imma (No. 74), 28 atoms in the conventional cell
Cell: a = 7.361 Å, b = 7.466 Å, c = 10.477 Å
Mg ×4 at 0.0000 0.7500 0.3737; neighbours 4 S at 2.41 Å
Sc ×4 at 0.5000 0.5000 0.5000; neighbours 6 S at 2.56 Å
Ti ×4 at 0.2500 0.2500 0.2500; neighbours 6 S at 2.50–2.52 Å
S ×8 at 0.0000 0.4796 0.2452; neighbours 1 Mg at 2.43 Å, 2 Ti at 2.52 Å, 1 Sc at 2.57 Å
S ×8 at 0.7375 0.2500 0.4884; neighbours 1 Mg at 2.41 Å, 1 Ti at 2.50 Å, 2 Sc at 2.56 Å
Volume 143.9 Å³ per formula unit, formation energy -1.810 eV/atom

### Mg4Te3S
Space group Pmm2 (No. 25), 8 atoms in the conventional cell
Cell: a = 4.389 Å, b = 8.844 Å, c = 6.155 Å
Mg ×2 at 0.0000 0.2734 0.9818; neighbours 1 S at 2.47 Å, 3 Te at 2.75–2.79 Å
Mg ×1 at 0.5000 0.0000 0.4850; neighbours 4 Te at 2.74 Å
Mg ×1 at 0.5000 0.5000 0.5459; neighbours 2 S at 2.52 Å, 2 Te at 2.76 Å
Te ×2 at 0.5000 0.2641 0.2512; neighbours 4 Mg at 2.74–2.76 Å
Te ×1 at 0.0000 0.0000 0.7550; neighbours 4 Mg at 2.75–2.79 Å
S ×1 at 0.0000 0.5000 0.7481; neighbours 4 Mg at 2.47–2.52 Å
Volume 238.9 Å³ per formula unit, formation energy -1.202 eV/atom

### Li2Ba6Si4ClO15
Space group C2/c (No. 15), 112 atoms in the conventional cell
Cell: a = 5.677 Å, b = 9.770 Å, c = 29.293 Å, β = 91.62 °
Ba ×4 at 0.5000 0.5000 0.0000; neighbours 10 O at 2.71–3.06 Å
Ba ×8 at 0.0127 0.9885 0.8525; neighbours 9 O at 2.68–2.95 Å, 1 Cl at 3.00 Å
Ba ×8 at 0.5142 0.1582 0.9146; neighbours 10 O at 2.60–3.03 Å
Ba ×4 at 0.5000 0.8220 0.7500; neighbours 9 O at 2.82–3.28 Å, 3 Cl at 3.26 Å
Li ×8 at 0.5210 0.8183 0.8525; neighbours 4 O at 1.89–2.47 Å
Si ×8 at 0.5263 0.8224 0.9433; neighbours 4 O at 1.62–1.67 Å
Si ×8 at 0.5092 0.1539 0.8063; neighbours 4 O at 1.62–1.65 Å
Cl ×4 at 0.5000 0.4882 0.7500; neighbours 5 Ba at 3.00–3.27 Å
O ×8 at 0.5106 0.9987 0.8261; neighbours 1 Si at 1.62 Å, 1 Li at 1.92 Å, 4 Ba at 2.82–3.02 Å
O ×8 at 0.7434 0.2325 0.8258; neighbours 1 Si at 1.62 Å, 1 Li at 1.93 Å, 4 Ba at 2.83–3.03 Å
O ×8 at 0.2807 0.2318 0.8260; neighbours 1 Si at 1.62 Å, 1 Li at 1.89 Å, 4 Ba at 2.84–2.97 Å
O ×8 at 0.7426 0.9060 0.9218; neighbours 1 Si at 1.62 Å, 4 Ba at 2.70–2.88 Å
O ×8 at 0.2817 0.9039 0.9339; neighbours 1 Si at 1.62 Å, 4 Ba at 2.71–2.91 Å
O ×8 at 0.5091 0.6714 0.9209; neighbours 1 Si at 1.62 Å, 1 Li at 2.47 Å, 4 Ba at 2.68–2.88 Å
O ×4 at 0.5000 0.1530 0.7500; neighbours 2 Si at 1.65 Å, 3 Ba at 3.23–3.28 Å
O ×8 at 0.5738 0.8074 0.9996; neighbours 1 Si at 1.67 Å, 3 Ba at 2.60–3.06 Å
Volume 406.0 Å³ per formula unit, formation energy -3.163 eV/atom

### ZnP2O10
Space group P-1 (No. 2), 26 atoms in the conventional cell
Cell: a = 5.135 Å, b = 7.650 Å, c = 9.448 Å, α = 92.35 °, β = 91.69 °, γ = 91.88 °
Zn ×1 at 0.0000 0.0000 0.0000; neighbours 4 O at 1.97–2.00 Å
Zn ×1 at 0.5000 0.0000 0.5000; neighbours 4 O at 1.99 Å
P ×2 at 0.1804 0.8054 0.7069; neighbours 4 O at 1.49–1.63 Å
P ×2 at 0.3158 0.1992 0.2229; neighbours 4 O at 1.49–1.63 Å
O ×2 at 0.6553 0.7081 0.3906; neighbours 1 O at 1.20 Å
O ×2 at 0.2620 0.5953 0.0551; neighbours 1 O at 1.21 Å
O ×2 at 0.0764 0.3174 0.2755; neighbours 2 P at 1.61–1.63 Å
O ×2 at 0.4243 0.6820 0.7444; neighbours 2 P at 1.60–1.63 Å
O ×2 at 0.3224 0.0470 0.3164; neighbours 1 P at 1.49 Å, 1 Zn at 1.99 Å
O ×2 at 0.1837 0.9474 0.8198; neighbours 1 P at 1.49 Å, 1 Zn at 2.00 Å
O ×2 at 0.2500 0.7377 0.1137; neighbours 1 O at 1.21 Å
O ×2 at 0.8301 0.6887 0.3097; neighbours 1 O at 1.20 Å
O ×2 at 0.1994 0.8513 0.5562; neighbours 1 P at 1.49 Å, 1 Zn at 1.99 Å
O ×2 at 0.2819 0.1658 0.0670; neighbours 1 P at 1.49 Å, 1 Zn at 1.97 Å
Volume 185.2 Å³ per formula unit, formation energy -1.543 eV/atom

### CaMg6ZnO8
Space group P4/mmm (No. 123), 16 atoms in the conventional cell
Cell: a = 4.321 Å, c = 8.504 Å
Ca ×1 at 0.0000 0.0000 0.0000; neighbours 6 O at 2.16–2.24 Å
Mg ×1 at 0.5000 0.5000 0.0000; neighbours 6 O at 2.13–2.16 Å
Mg ×1 at 0.5000 0.5000 0.5000; neighbours 6 O at 2.12–2.16 Å
Mg ×4 at 0.5000 0.0000 0.7429; neighbours 6 O at 2.07–2.19 Å
Zn ×1 at 0.0000 0.0000 0.5000; neighbours 6 O at 2.01–2.16 Å
O ×2 at 0.0000 0.0000 0.7368; neighbours 1 Zn at 2.01 Å, 4 Mg at 2.16 Å, 1 Ca at 2.24 Å
O ×2 at 0.5000 0.5000 0.7490; neighbours 6 Mg at 2.12–2.16 Å
O ×2 at 0.5000 0.0000 0.0000; neighbours 4 Mg at 2.16–2.19 Å, 2 Ca at 2.16 Å
O ×2 at 0.5000 0.0000 0.5000; neighbours 4 Mg at 2.07–2.16 Å, 2 Zn at 2.16 Å
Volume 158.8 Å³ per formula unit, formation energy -2.892 eV/atom
Same arrangement of atoms: Mg6CrVO8, Mg6NiSnO8, RbMg6WO8, Mg6FeTiO8